Relaxed crystal structures (calculated, ±5 kJ/mol per atom)

### Mn3FeAs4
Space group P2/m (No. 10), 8 atoms in the conventional cell
Cell: a = 5.435 Å, b = 3.691 Å, c = 6.345 Å, β = 90.05 °
Mn ×1 at 0.0000 0.0000 0.0000; neighbours 6 As at 2.52–2.55 Å, 2 Fe at 2.72 Å, 6 Mn at 3.67–3.69 Å
Mn ×1 at 0.5000 0.5000 0.5000; neighbours 6 As at 2.51 Å, 4 Mn at 2.72–3.69 Å
Mn ×1 at 0.0000 0.5000 0.5000; neighbours 6 As at 2.55–2.59 Å, 8 Mn at 2.72–3.69 Å
Fe ×1 at 0.5000 0.0000 0.0000; neighbours 6 As at 2.47–2.48 Å, 2 Mn at 2.72 Å
As ×2 at 0.7443 0.0000 0.6693; neighbours 1 Fe at 2.48 Å, 5 Mn at 2.51–2.55 Å
As ×2 at 0.2636 0.5000 0.8394; neighbours 2 Fe at 2.47 Å, 4 Mn at 2.51–2.59 Å
Volume 127.3 Å³ per formula unit, formation energy -215 kJ/mol

### Mn3FeAs4
Space group Pm (No. 6), 8 atoms in the conventional cell
Cell: a = 5.489 Å, b = 3.437 Å, c = 6.019 Å, β = 90.05 °
Mn ×1 at 0.0073 0.5000 0.8081; neighbours 6 As at 2.35–2.52 Å, 2 Fe at 2.81–2.85 Å, 4 Mn at 2.88–3.44 Å
Mn ×1 at 0.4966 0.0000 0.3039; neighbours 6 As at 2.38–2.57 Å, 4 Mn at 2.82–3.44 Å, 2 Fe at 2.91 Å
Mn ×1 at 0.9977 0.0000 0.1924; neighbours 6 As at 2.39–2.62 Å, 6 Mn at 2.82–3.44 Å
Fe ×1 at 0.5042 0.5000 0.6944; neighbours 6 As at 2.35–2.52 Å, 4 Mn at 2.81–2.91 Å, 2 Fe at 3.44 Å
As ×1 at 0.6954 0.5000 0.0746; neighbours 5 Mn at 2.35–2.49 Å, 1 Fe at 2.52 Å
As ×1 at 0.1940 0.5000 0.4252; neighbours 1 Fe at 2.35 Å, 5 Mn at 2.47–2.52 Å
As ×1 at 0.3071 0.0000 0.9139; neighbours 4 Mn at 2.39–2.57 Å, 2 Fe at 2.42 Å
As ×1 at 0.7977 0.0000 0.5876; neighbours 4 Mn at 2.38–2.62 Å, 2 Fe at 2.44 Å
Volume 113.6 Å³ per formula unit, formation energy -228 kJ/mol

### MnFeAs
Space group P-62m (No. 189), 9 atoms in the conventional cell
Cell: a = 6.328 Å, c = 3.423 Å
Mn ×3 at 0.5955 0.0000 0.0000; neighbours 5 As at 2.56–2.58 Å, 6 Fe at 2.74–2.82 Å, 6 Mn at 3.33–3.42 Å
Fe ×3 at 0.2577 0.0000 0.5000; neighbours 4 As at 2.36–2.38 Å, 6 Mn at 2.74–2.82 Å, 4 Fe at 2.82–3.42 Å
As ×2 at 0.3333 0.6667 0.5000; neighbours 3 Fe at 2.38 Å, 6 Mn at 2.58 Å
As ×1 at 0.0000 0.0000 0.0000; neighbours 6 Fe at 2.36 Å, 3 Mn at 2.56 Å
Volume 39.6 Å³ per formula unit, formation energy -81 kJ/mol